Lowest-energy products of mixtures of solids, 0 K (calculated)

BeSe + ZnSe: no products of lower energy found
WBr4 + Pd -> PdBr2 + WBr2   -0.15 ± 0.12 eV
HfTe2 + BaTe: no products of lower energy found